Relaxed crystal structure (calculated, ±0.05 eV per atom)

### SmCd2
Space group P6/mmm (No. 191), 3 atoms in the conventional cell
Cell: a = 4.974 Å, c = 3.397 Å
Sm ×1 at 0.0000 0.0000 0.0000; neighbours 12 Cd at 3.34 Å, 2 Sm at 3.40 Å
Cd ×2 at 0.3333 0.6667 0.5000; neighbours 5 Cd at 2.87–3.40 Å, 6 Sm at 3.34 Å
Volume 72.8 Å³ per formula unit, formation energy -1.16 eV per formula unit
Same arrangement of atoms: YCd2, Mg2Tm, TmCd2